Crystal structures (calculated, machine-learned potential, ±0.7 kcal/mol per atom)

Na5Fe3F14
Space group P4_2/mnm (No. 136), 44 atoms in the conventional cell
Cell: a = 7.589 Å, c = 9.975 Å
Na ×8 at 0.7626 0.7626 0.7573; neighbours 6 F at 2.28–2.90 Å
Na ×2 at 0.5000 0.5000 0.0000; neighbours 8 F at 2.71 Å
Fe ×4 at 0.0000 0.5000 0.0000; neighbours 6 F at 1.90–1.92 Å
Fe ×2 at 0.5000 0.5000 0.5000; neighbours 6 F at 1.89 Å
F ×16 at 0.1872 0.4986 0.8699; neighbours 1 Fe at 1.92 Å, 3 Na at 2.28–2.71 Å
F ×8 at 0.9983 0.7506 0.0000; neighbours 2 Fe at 1.89 Å
F ×4 at 0.5000 0.5000 0.6890; neighbours 1 Fe at 1.89 Å, 4 Na at 2.60–2.90 Å
Volume 287.2 Å³ per formula unit, formation energy -1417 kcal/mol

Sr4MgY2Ru2O12
Space group P1 (No. 1), 21 atoms in the conventional cell
Cell: a = 5.673 Å, b = 5.968 Å, c = 8.445 Å, α = 94.04 °, β = 91.34 °, γ = 90.03 °
Sr ×1 at 0.4982 0.3736 0.8306; neighbours 7 O at 2.38–3.08 Å
Sr ×1 at 0.9955 0.9283 0.7773; neighbours 9 O at 2.47–3.24 Å
Sr ×1 at 0.9852 0.9883 0.2398; neighbours 11 O at 2.50–3.38 Å
Sr ×1 at 0.5136 0.5413 0.2406; neighbours 11 O at 2.44–3.35 Å
Y ×1 at 0.5021 0.0782 0.4776; neighbours 6 O at 2.16–2.45 Å
Y ×1 at 0.9970 0.4776 0.0102; neighbours 6 O at 2.14–2.63 Å
Mg ×1 at 0.5283 0.6770 0.6158; neighbours 5 O at 1.96–2.22 Å
Ru ×1 at 0.4907 0.9674 0.0009; neighbours 6 O at 1.95–2.15 Å
Ru ×1 at 0.0064 0.5456 0.4901; neighbours 6 O at 1.93–2.12 Å
O ×1 at 0.0847 0.5413 0.2575; neighbours 1 Ru at 2.02 Å, 1 Y at 2.14 Å, 4 Sr at 2.44–3.34 Å
O ×1 at 0.4261 0.9865 0.2299; neighbours 1 Ru at 1.97 Å, 1 Y at 2.16 Å, 4 Sr at 2.50–3.34 Å
O ×1 at 0.8563 0.5371 0.7168; neighbours 1 Ru at 2.12 Å, 1 Mg at 2.22 Å, 2 Sr at 2.48–2.49 Å, 1 Y at 2.63 Å
O ×1 at 0.5553 0.9743 0.7514; neighbours 1 Mg at 2.05 Å, 1 Ru at 2.15 Å, 1 Y at 2.45 Å, 3 Sr at 2.45–3.20 Å
O ×1 at 0.2131 0.8184 0.5289; neighbours 1 Ru at 2.01 Å, 1 Mg at 2.12 Å, 1 Y at 2.32 Å, 3 Sr at 2.51–3.35 Å
O ×1 at 0.2176 0.1748 0.9750; neighbours 1 Ru at 2.00 Å, 1 Y at 2.21 Å, 3 Sr at 2.39–2.91 Å
O ×1 at 0.8152 0.2828 0.4345; neighbours 1 Ru at 1.93 Å, 1 Y at 2.21 Å, 2 Sr at 2.53–2.87 Å
O ×1 at 0.7498 0.7577 0.0303; neighbours 1 Ru at 1.95 Å, 1 Y at 2.18 Å, 4 Sr at 2.52–3.08 Å
O ×1 at 0.7150 0.2299 0.0455; neighbours 1 Ru at 2.03 Å, 1 Y at 2.22 Å, 4 Sr at 2.38–3.24 Å
O ×1 at 0.7364 0.7626 0.4485; neighbours 1 Mg at 1.96 Å, 1 Ru at 2.05 Å, 1 Y at 2.31 Å, 3 Sr at 2.45–3.20 Å
O ×1 at 0.2827 0.7000 0.9494; neighbours 1 Ru at 2.00 Å, 1 Y at 2.19 Å, 4 Sr at 2.47–3.38 Å
O ×1 at 0.3309 0.3967 0.5509; neighbours 1 Mg at 2.05 Å, 1 Ru at 2.11 Å, 1 Y at 2.19 Å, 2 Sr at 2.54–3.02 Å
Volume 285.1 Å³ per formula unit, formation energy -1266 kcal/mol

Cr2P3O11
Space group C2 (No. 5), 64 atoms in the conventional cell
Cell: a = 11.372 Å, b = 8.320 Å, c = 8.659 Å, β = 113.76 °
Cr ×4 at 0.1291 0.7587 0.2893; neighbours 6 O at 1.89–2.07 Å
Cr ×4 at 0.1227 0.2356 0.7895; neighbours 6 O at 1.78–2.05 Å
P ×2 at 0.0000 0.9549 0.5000; neighbours 4 O at 1.50–1.55 Å
P ×4 at 0.8896 0.4364 0.5380; neighbours 4 O at 1.49–1.58 Å
P ×4 at 0.8905 0.5628 0.0419; neighbours 4 O at 1.50–1.59 Å
P ×2 at 0.0000 0.0408 0.0000; neighbours 4 O at 1.49–1.56 Å
O ×4 at 0.9043 0.1519 0.0383; neighbours 1 P at 1.56 Å, 1 Cr at 1.78 Å
O ×4 at 0.0453 0.3227 0.3153; neighbours 1 P at 1.52 Å, 1 Cr at 1.90 Å
O ×4 at 0.0973 0.8560 0.4658; neighbours 1 P at 1.50 Å, 1 Cr at 1.89 Å
O ×4 at 0.8165 0.4298 0.0803; neighbours 1 P at 1.51 Å, 1 Cr at 1.93 Å
O ×4 at 0.8124 0.3392 0.3757; neighbours 1 P at 1.55 Å, 2 Cr at 2.02–2.05 Å
O ×4 at 0.4214 0.4488 0.8447; neighbours 1 P at 1.49 Å, 1 Cr at 1.91 Å
O ×2 at 0.0000 0.4785 0.0000; neighbours 2 P at 1.59 Å
O ×4 at 0.1933 0.6544 0.1209; neighbours 1 P at 1.55 Å, 2 Cr at 2.03–2.07 Å
O ×4 at 0.1880 0.5651 0.4290; neighbours 1 P at 1.49 Å, 1 Cr at 1.96 Å
O ×4 at 0.4234 0.5629 0.3458; neighbours 1 P at 1.55 Å, 1 Cr at 1.79 Å
O ×2 at 0.0000 0.5209 0.5000; neighbours 2 P at 1.58 Å
O ×4 at 0.9560 0.6770 0.1851; neighbours 1 P at 1.50 Å, 1 Cr at 1.93 Å
Volume 187.5 Å³ per formula unit, formation energy -868 kcal/mol

MoP2O8
Space group P2_1/c (No. 14), 132 atoms in the conventional cell
Cell: a = 9.774 Å, b = 11.382 Å, c = 16.961 Å, β = 111.85 °
Mo ×4 at 0.7930 0.6848 0.1052; neighbours 6 O at 1.66–2.15 Å
Mo ×4 at 0.1287 0.7010 0.4394; neighbours 6 O at 1.66–2.19 Å
Mo ×4 at 0.4552 0.8080 0.2763; neighbours 6 O at 1.66–2.17 Å
P ×4 at 0.4741 0.0345 0.1553; neighbours 4 O at 1.45–1.62 Å
P ×4 at 0.0979 0.8225 0.1375; neighbours 4 O at 1.49–1.58 Å
P ×4 at 0.2347 0.2045 0.1006; neighbours 4 O at 1.48–1.58 Å
P ×4 at 0.1997 0.5338 0.0230; neighbours 4 O at 1.45–1.61 Å
P ×4 at 0.4442 0.7980 0.5753; neighbours 4 O at 1.48–1.58 Å
P ×4 at 0.1284 0.4642 0.3396; neighbours 4 O at 1.45–1.61 Å
O ×4 at 0.9143 0.6917 0.3908; neighbours 1 P at 1.52 Å, 1 Mo at 1.95 Å
O ×4 at 0.3349 0.7164 0.5098; neighbours 1 P at 1.53 Å, 1 Mo at 1.93 Å
O ×4 at 0.3692 0.5765 0.0600; neighbours 2 P at 1.58–1.61 Å
O ×4 at 0.1139 0.8521 0.4883; neighbours 1 P at 1.54 Å, 1 Mo at 1.94 Å
O ×4 at 0.1395 0.7484 0.8502; neighbours 1 Mo at 1.66 Å
O ×4 at 0.9608 0.0768 0.8196; neighbours 2 P at 1.58–1.61 Å
O ×4 at 0.5790 0.6870 0.0510; neighbours 1 P at 1.53 Å, 1 Mo at 1.95 Å
O ×4 at 0.4304 0.6384 0.8613; neighbours 1 Mo at 1.66 Å
O ×4 at 0.4848 0.7378 0.1649; neighbours 1 P at 1.48 Å, 1 Mo at 2.17 Å
O ×4 at 0.7846 0.8491 0.1316; neighbours 1 P at 1.54 Å, 1 Mo at 1.93 Å
O ×4 at 0.1415 0.5278 0.2689; neighbours 1 P at 1.45 Å
O ×4 at 0.0008 0.7853 0.6333; neighbours 1 P at 1.54 Å, 1 Mo at 1.94 Å
O ×4 at 0.1593 0.0311 0.5843; neighbours 1 P at 1.45 Å
O ×4 at 0.8029 0.9631 0.5573; neighbours 1 P at 1.57 Å, 1 Mo at 1.89 Å
O ×4 at 0.3354 0.2186 0.6743; neighbours 1 P at 1.54 Å, 1 Mo at 1.92 Å
O ×4 at 0.5602 0.3541 0.6974; neighbours 1 P at 1.54 Å, 1 Mo at 1.92 Å
O ×4 at 0.7494 0.2031 0.7977; neighbours 1 P at 1.52 Å, 1 Mo at 1.93 Å
O ×4 at 0.6956 0.9227 0.8795; neighbours 2 P at 1.58–1.62 Å
O ×4 at 0.5245 0.4557 0.2685; neighbours 1 P at 1.57 Å, 1 Mo at 1.88 Å
O ×4 at 0.1555 0.5397 0.4225; neighbours 1 P at 1.58 Å, 1 Mo at 1.89 Å
O ×4 at 0.4830 0.4779 0.4082; neighbours 1 P at 1.45 Å
O ×4 at 0.8019 0.8665 0.6987; neighbours 1 Mo at 1.66 Å
O ×4 at 0.2273 0.2555 0.5163; neighbours 1 P at 1.48 Å, 1 Mo at 2.15 Å
O ×4 at 0.9018 0.1391 0.9462; neighbours 1 P at 1.49 Å, 1 Mo at 2.19 Å
Volume 145.9 Å³ per formula unit, formation energy -552 kcal/mol